# Relaxed crystal structures (calculated, from a machine-learned potential, ±5 kJ/mol per atom)

Sr4MnN4
Space group Pnma (No. 62), 36 atoms in the conventional cell
Cell: a = 11.560 Å, b = 5.228 Å, c = 11.471 Å
Sr ×4 at 0.5560 0.7500 0.3875
Sr ×4 at 0.7324 0.7500 0.0221
Sr ×4 at 0.8623 0.7500 0.3378
Sr ×4 at 0.9057 0.7500 0.6800
Mn ×4 at 0.6320 0.7500 0.6469
N ×4 at 0.4916 0.7500 0.6069
N ×4 at 0.7326 0.7500 0.5260
N ×4 at 0.6791 0.7500 0.7876
N ×4 at 0.0719 0.7500 0.3339
Volume 173.3 Å³ per formula unit, formation energy -591 kJ/mol

Mn2TaN3
Space group C2/c (No. 15), 48 atoms in the conventional cell
Cell: a = 5.660 Å, b = 10.234 Å, c = 10.880 Å, β = 104.67 °
Ta ×8 at 0.7203 0.1976 0.1351
Mn ×8 at 0.8796 0.0042 0.3653
Mn ×8 at 0.7130 0.8232 0.1111
N ×4 at 0.5000 0.7816 0.2500
N ×8 at 0.7486 0.0126 0.1598
N ×8 at 0.0244 0.1729 0.5011
N ×4 at 0.5000 0.2291 0.2500
Volume 76.2 Å³ per formula unit, formation energy -278 kJ/mol

MnTa3N4
Space group P-3m1 (No. 164), 8 atoms in the conventional cell
Cell: a = 3.004 Å, c = 10.818 Å
Ta ×2 at 0.3333 0.6667 0.7505
Ta ×1 at 0.0000 0.0000 0.5000
Mn ×1 at 0.0000 0.0000 0.0000
N ×2 at 0.3333 0.6667 0.3755
N ×2 at 0.6667 0.3333 0.8685
Volume 84.5 Å³ per formula unit, formation energy -731 kJ/mol

* * *

# Relaxed crystal structures (±1.2 kcal/mol per atom)

### Mn2TaN3
Space group Cmcm (No. 63), 24 atoms in the conventional cell
Cell: a = 10.663 Å, b = 6.497 Å, c = 4.340 Å
Ta ×4 at 0.0000 0.1740 0.7500; neighbours 5 N at 1.93–2.18 Å
Mn ×8 at 0.6728 0.1579 0.7500; neighbours 5 N at 2.14–2.26 Å
N ×8 at 0.1547 0.6708 0.2500; neighbours 1 Ta at 1.93 Å, 4 Mn at 2.14–2.18 Å
N ×4 at 0.0000 0.1412 0.2500; neighbours 3 Ta at 2.05–2.18 Å, 2 Mn at 2.26 Å
Volume 75.2 Å³ per formula unit, formation energy -98 kcal/mol

---

### Mn4TiN4
Space group P-1 (No. 2), 18 atoms in the conventional cell
Cell: a = 5.422 Å, b = 5.429 Å, c = 8.198 Å, α = 71.00 °, β = 83.40 °, γ = 68.74 °
Ti ×2 at 0.7255 0.8386 0.7723; neighbours 4 N at 1.89–1.96 Å, 3 Mn at 2.84–2.90 Å
Mn ×2 at 0.7296 0.6244 0.2048; neighbours 4 N at 2.01–2.14 Å
Mn ×2 at 0.7573 0.2411 0.9974; neighbours 4 N at 2.07–2.20 Å
Mn ×2 at 0.7442 0.4683 0.5806; neighbours 5 N at 2.16–2.30 Å, 1 Ti at 2.90 Å
Mn ×2 at 0.2528 0.9419 0.5928; neighbours 5 N at 2.18–2.33 Å, 2 Ti at 2.84–2.89 Å
N ×2 at 0.9928 0.7018 0.6094; neighbours 1 Ti at 1.96 Å, 5 Mn at 2.14–2.23 Å
N ×2 at 0.8411 0.8456 0.9797; neighbours 1 Ti at 1.89 Å, 3 Mn at 2.01–2.08 Å
N ×2 at 0.5080 0.6117 0.8046; neighbours 1 Ti at 1.94 Å, 5 Mn at 2.14–2.30 Å
N ×2 at 0.4882 0.8098 0.3832; neighbours 1 Ti at 1.94 Å, 5 Mn at 2.10–2.33 Å
Volume 106.3 Å³ per formula unit, formation energy -120 kcal/mol